Lowest-energy products of mixtures of solids, 0 K (calculated)

3 ReSe2 + 4 Ce -> 3 Re + 2 Ce2Se3
Formation energies (kcal/mol): ReSe2 -31.0; Ce 0.0; Re 0.0; Ce2Se3 -259.4.
ΔE = 3×(0.0) + 2×(-259.4) − 3×(-31.0) − 4×(0.0) ≈ -426 ± 11 kcal/mol

RbCl + Ac: no products of lower energy found

CsF + PbF2 -> CsPbF3
Formation energies (kcal/mol): CsF -132.7; PbF2 -160.6; CsPbF3 -296.9.
ΔE = 1×(-296.9) − 1×(-132.7) − 1×(-160.6) ≈ -4 ± 0.8 kcal/mol

TbI3 + Ce -> Tb + CeI3
Formation energies (kcal/mol): TbI3 -139; Ce 0; Tb 0; CeI3 -157.
ΔE = 1×(0) + 1×(-157) − 1×(-139) − 1×(0) = -18 ± 2 kcal/mol

Nd2Se3 + Sn: no products of lower energy found

ReSe2 + BeSe: no products of lower energy found

Nd2Se3 + Ir: no products of lower energy found

H2S + La2S3: no products of lower energy found

7 SiS2 + 11 Re -> 7 ReS2 + Re4Si7
Formation energies (kcal/mol): SiS2 -54; Re 0; ReS2 -42; Re4Si7 -92.
ΔE = 7×(-42) + 1×(-92) − 7×(-54) − 11×(0) = -8 ± 30 kcal/mol

Ca3N2 + Zr3N4 -> 3 CaZrN2
Formation energies (kcal/mol): Ca3N2 -97.2; Zr3N4 -271.7; CaZrN2 -153.2.
ΔE = 3×(-153.2) − 1×(-97.2) − 1×(-271.7) ≈ -91 ± 9 kcal/mol